# Relaxed crystal structures (computed, from a machine-learned potential, ±0.05 eV per atom)

### TbGa3B4O12
Space group R32 (No. 155), 60 atoms in the conventional cell
Cell: a = 9.430 Å, c = 7.415 Å
Tb ×3 at 0.0000 0.0000 0.5000; neighbours 12 O at 2.33–3.11 Å
Ga ×9 at 0.4486 0.4486 0.5000; neighbours 6 O at 1.92–1.99 Å
B ×9 at 0.2206 0.8873 0.3333; neighbours 3 O at 1.37 Å
B ×3 at 0.6667 0.3333 0.3333; neighbours 3 O at 1.38 Å
O ×18 at 0.2131 0.0278 0.3160; neighbours 1 B at 1.37 Å, 1 Ga at 1.92 Å, 1 Tb at 2.33 Å
O ×9 at 0.4793 0.8127 0.6667; neighbours 1 B at 1.38 Å, 2 Ga at 1.98 Å
O ×9 at 0.0750 0.7417 0.3333; neighbours 1 B at 1.37 Å, 2 Ga at 1.99 Å, 2 Tb at 3.11 Å
Volume 190.4 Å³ per formula unit, formation energy -54.78 eV per formula unit

### Sc2Rh5GaB2
Space group P4/mbm (No. 127), 20 atoms in the conventional cell
Cell: a = 9.205 Å, c = 3.055 Å
Sc ×4 at 0.3251 0.8251 0.0000; neighbours 3 B at 2.61–2.79 Å, 10 Rh at 2.74–2.91 Å, 2 Sc at 3.05 Å, 2 Ga at 3.40 Å
Ga ×2 at 0.5000 0.5000 0.0000; neighbours 8 Rh at 2.59 Å, 4 Sc at 3.40 Å
B ×4 at 0.1244 0.6244 0.0000; neighbours 6 Rh at 2.18–2.23 Å, 3 Sc at 2.61–2.79 Å
Rh ×8 at 0.5707 0.7158 0.5000; neighbours 2 B at 2.18 Å, 2 Ga at 2.59 Å, 6 Rh at 2.70–3.05 Å, 4 Sc at 2.82–2.91 Å
Rh ×2 at 0.0000 0.5000 0.5000; neighbours 4 B at 2.23 Å, 6 Rh at 2.70–3.05 Å, 4 Sc at 2.74 Å
Volume 129.4 Å³ per formula unit, formation energy -9.37 eV per formula unit

### Ga2BSb
Space group Fm-3m (No. 225), 16 atoms in the conventional cell
Cell: a = 6.628 Å
Ga ×8 at 0.7500 0.7500 0.7500; neighbours 4 Sb at 2.87 Å
B ×4 at 0.5000 0.0000 0.5000
Sb ×4 at 0.5000 0.5000 0.5000; neighbours 8 Ga at 2.87 Å
Volume 72.8 Å³ per formula unit, formation energy 3.66 eV per formula unit

### GdB6
Space group Pm-3m (No. 221), 7 atoms in the conventional cell
Cell: a = 4.090 Å
Gd ×1 at 0.5000 0.5000 0.5000; neighbours 24 B at 3.00 Å, 6 Gd at 4.09 Å
B ×6 at 0.6988 0.0000 0.0000; neighbours 5 B at 1.63–1.74 Å, 4 Gd at 3.00 Å
Volume 68.4 Å³ per formula unit, formation energy -3.20 eV per formula unit

### GdB12
Space group Fm-3m (No. 225), 52 atoms in the conventional cell
Cell: a = 7.491 Å
Gd ×4 at 0.0000 0.0000 0.5000; neighbours 24 B at 2.78 Å
B ×48 at 0.8311 0.1689 0.0000; neighbours 5 B at 1.72–1.79 Å, 2 Gd at 2.78 Å
Volume 105.1 Å³ per formula unit, formation energy -3.20 eV per formula unit

### K2GdB5H20
Space group P2_1/m (No. 11), 112 atoms in the conventional cell
Cell: a = 8.528 Å, b = 11.676 Å, c = 11.865 Å, β = 103.67 °
K ×4 at 0.5705 0.9628 0.3292; neighbours 16 H at 2.65–3.28 Å, 6 B at 3.14–3.51 Å
K ×2 at 0.7973 0.7500 0.6628; neighbours 12 H at 2.53–2.85 Å, 6 B at 3.13–3.25 Å
K ×2 at 0.0000 0.0000 0.0000; neighbours 14 H at 2.60–3.02 Å, 6 B at 2.97–3.36 Å
Gd ×2 at 0.8785 0.2500 0.6374; neighbours 12 H at 2.28–2.37 Å, 5 B at 2.51–2.79 Å
Gd ×2 at 0.5363 0.2500 0.0787; neighbours 13 H at 2.30–2.45 Å, 5 B at 2.51–2.82 Å
B ×2 at 0.5790 0.2500 0.4794; neighbours 4 H at 1.21–1.24 Å, 1 Gd at 2.79 Å, 1 K at 3.25 Å
B ×2 at 0.1522 0.2500 0.5897; neighbours 4 H at 1.20–1.24 Å, 1 Gd at 2.53 Å, 3 K at 3.13–3.41 Å
B ×2 at 0.9423 0.2500 0.8554; neighbours 4 H at 1.20–1.24 Å, 1 Gd at 2.51 Å, 2 K at 3.36 Å
B ×2 at 0.4831 0.2500 0.8618; neighbours 4 H at 1.20–1.23 Å, 1 Gd at 2.51 Å, 2 K at 3.32 Å
B ×4 at 0.8091 0.0214 0.6041; neighbours 4 H at 1.21–1.24 Å, 1 Gd at 2.74 Å, 3 K at 3.25–3.51 Å
B ×4 at 0.3032 0.3952 0.1368; neighbours 4 H at 1.21–1.23 Å, 1 Gd at 2.82 Å, 3 K at 2.97–3.27 Å
B ×4 at 0.7316 0.4155 0.1495; neighbours 4 H at 1.20–1.24 Å, 1 Gd at 2.56 Å, 2 K at 3.14–3.36 Å
H ×2 at 0.7096 0.2500 0.4522; neighbours 1 B at 1.23 Å, 1 Gd at 2.33 Å
H ×2 at 0.6001 0.2500 0.5864; neighbours 1 B at 1.24 Å, 1 Gd at 2.31 Å, 2 K at 3.16 Å
H ×4 at 0.5062 0.3362 0.4427; neighbours 1 B at 1.21 Å, 3 K at 2.78–3.28 Å
H ×2 at 0.2811 0.2500 0.5653; neighbours 1 B at 1.20 Å, 3 K at 2.63–2.93 Å
H ×4 at 0.1343 0.1653 0.6464; neighbours 1 B at 1.23 Å, 1 Gd at 2.37 Å, 1 K at 2.88 Å
H ×2 at 0.9606 0.7500 0.4975; neighbours 1 B at 1.24 Å, 1 Gd at 2.34 Å, 1 K at 2.66 Å
H ×2 at 0.9653 0.2500 0.9592; neighbours 1 B at 1.20 Å, 2 K at 2.96 Å
H ×2 at 0.7964 0.2500 0.8083; neighbours 1 B at 1.24 Å, 1 Gd at 2.30 Å
H ×4 at 0.0008 0.3343 0.8183; neighbours 1 B at 1.23 Å, 1 Gd at 2.37 Å, 1 K at 2.90 Å
H ×2 at 0.3547 0.2500 0.8913; neighbours 1 B at 1.23 Å, 1 Gd at 2.39 Å
H ×2 at 0.4644 0.2500 0.7583; neighbours 1 B at 1.20 Å, 2 K at 2.68 Å
H ×4 at 0.5595 0.3348 0.9050; neighbours 1 B at 1.23 Å, 1 Gd at 2.34 Å, 1 K at 3.12 Å
H ×4 at 0.8525 0.0807 0.5311; neighbours 1 B at 1.23 Å, 1 Gd at 2.33 Å, 1 K at 3.27 Å
H ×4 at 0.9221 0.9655 0.6567; neighbours 1 B at 1.21 Å, 1 K at 2.74 Å
H ×4 at 0.7615 0.0832 0.6738; neighbours 1 B at 1.24 Å, 1 Gd at 2.28 Å, 1 K at 2.87 Å
H ×4 at 0.6947 0.9638 0.5557; neighbours 1 B at 1.21 Å, 3 K at 2.65–3.03 Å
H ×4 at 0.1747 0.3621 0.1507; neighbours 1 B at 1.21 Å, 2 K at 2.53–2.60 Å
H ×4 at 0.3116 0.3662 0.0387; neighbours 1 B at 1.23 Å, 1 Gd at 2.30 Å, 1 K at 3.02 Å
H ×4 at 0.3160 0.4982 0.1436; neighbours 1 B at 1.21 Å, 2 K at 2.74–2.83 Å
H ×4 at 0.4124 0.3498 0.2100; neighbours 1 B at 1.23 Å, 1 Gd at 2.38 Å, 2 K at 2.78–2.85 Å
H ×4 at 0.8149 0.4969 0.1846; neighbours 1 B at 1.20 Å, 2 K at 2.99–3.03 Å
H ×4 at 0.7895 0.3521 0.0875; neighbours 1 B at 1.23 Å, 1 Gd at 2.45 Å, 1 K at 2.86 Å
H ×4 at 0.7101 0.3557 0.2306; neighbours 1 B at 1.24 Å, 1 Gd at 2.39 Å, 1 K at 2.82 Å
H ×4 at 0.5981 0.4458 0.0926; neighbours 1 B at 1.23 Å, 1 Gd at 2.34 Å, 1 K at 3.06 Å
Volume 287.0 Å³ per formula unit, formation energy -10.00 eV per formula unit